Crystal structure (calculated, from a machine-learned potential, ±5 kJ/mol per atom)

### CaAl2H8
Space group P2_1/c (No. 14), 22 atoms in the conventional cell
Cell: a = 4.153 Å, b = 11.677 Å, c = 4.323 Å, β = 92.74 °
Ca ×2 at 0.0000 0.5000 0.0000; neighbours 10 H at 2.28–2.57 Å
Al ×4 at 0.6672 0.1842 0.8822; neighbours 6 H at 1.66–1.80 Å
H ×4 at 0.8974 0.1994 0.5546; neighbours 2 Al at 1.76–1.80 Å, 1 Ca at 2.38 Å
H ×4 at 0.9365 0.4072 0.5320; neighbours 1 Al at 1.66 Å, 2 Ca at 2.30–2.57 Å
H ×4 at 0.4723 0.0783 0.6890; neighbours 1 Al at 1.68 Å, 2 Ca at 2.28–2.55 Å
H ×4 at 0.4456 0.2950 0.6976; neighbours 2 Al at 1.70–1.76 Å
Volume 104.7 Å³ per formula unit, formation energy -229 kJ/mol


Crystal structures

### CaAl2H16N9
Space group C2/c (No. 15), 112 atoms in the conventional cell
Cell: a = 15.468 Å, b = 8.914 Å, c = 9.908 Å, β = 125.34 °
Ca ×4 at 0.5000 0.5557 0.7500
Al ×8 at 0.8159 0.9589 0.7939
H ×8 at 0.8297 0.7559 0.9712
H ×8 at 0.7788 0.9017 0.9974
H ×8 at 0.6312 0.0619 0.6188
H ×8 at 0.6414 0.9205 0.5260
H ×8 at 0.9403 0.1637 0.9833
H ×8 at 0.8561 0.2308 0.8002
H ×8 at 0.3345 0.3186 0.5952
H ×8 at 0.4143 0.2423 0.7747
N ×8 at 0.8348 0.8701 0.9793
N ×8 at 0.6833 0.0033 0.6089
N ×8 at 0.8958 0.1360 0.8618
N ×8 at 0.3802 0.3411 0.7183
N ×4 at 0.5000 0.0890 0.2500
Volume 278.6 Å³ per formula unit, formation energy -1023 kJ/mol

---

### Ca3Al2H12O12
Space group Ia-3d (No. 230), 232 atoms in the conventional cell
Cell: a = 12.512 Å
Ca ×24 at 0.1250 0.0000 0.2500
Al ×16 at 0.2500 0.7500 0.7500
H ×96 at 0.2014 0.1485 0.5905
O ×96 at 0.9480 0.6402 0.5276
Volume 244.8 Å³ per formula unit, formation energy -5716 kJ/mol

---

### Ca2Al3H3O8
Space group Cmce (No. 64), 128 atoms in the conventional cell
Cell: a = 12.778 Å, b = 8.828 Å, c = 12.368 Å
Ca ×8 at 0.1418 0.5000 0.0000
Ca ×8 at 0.0000 0.2868 0.3509
Al ×16 at 0.1227 0.1359 0.1299
Al ×8 at 0.2500 0.3880 0.2500
H ×16 at 0.1730 0.3411 0.4523
H ×8 at 0.0000 0.4861 0.1809
O ×16 at 0.2210 0.4958 0.3669
O ×16 at 0.1381 0.2788 0.2251
O ×16 at 0.1301 0.2234 0.9987
O ×8 at 0.0000 0.0516 0.1456
O ×8 at 0.0000 0.0337 0.3888
Volume 174.4 Å³ per formula unit, formation energy -4403 kJ/mol

---

### CaAl2H6Si3O13
Space group Cc (No. 9), 100 atoms in the conventional cell
Cell: a = 6.494 Å, b = 18.903 Å, c = 9.740 Å, β = 109.04 °
Ca ×4 at 0.7351 0.8926 0.9470
Al ×4 at 0.5472 0.9673 0.5639
Al ×4 at 0.4609 0.7879 0.4001
Si ×4 at 0.1269 0.8799 0.5010
Si ×4 at 0.1550 0.5823 0.7983
Si ×4 at 0.3351 0.6671 0.1684
H ×4 at 0.6612 0.5320 0.5535
H ×4 at 0.7088 0.6063 0.6272
H ×4 at 0.7775 0.6593 0.3115
H ×4 at 0.8655 0.7012 0.4561
H ×4 at 0.3962 0.6916 0.7282
H ×4 at 0.2991 0.7450 0.5976
O ×4 at 0.2707 0.9510 0.5282
O ×4 at 0.2589 0.8134 0.4717
O ×4 at 0.1223 0.5503 0.6395
O ×4 at 0.3971 0.7040 0.3252
O ×4 at 0.6903 0.9011 0.6823
O ×4 at 0.4820 0.8550 0.2832
O ×4 at 0.1244 0.5210 0.9079
O ×4 at 0.2129 0.7186 0.0368
O ×4 at 0.4046 0.6113 0.8649
O ×4 at 0.5603 0.6379 0.1459
O ×4 at 0.5954 0.5776 0.5616
O ×4 at 0.9103 0.6726 0.3882
O ×4 at 0.3272 0.6955 0.6249
Volume 282.6 Å³ per formula unit, formation energy -6176 kJ/mol